Mixtures of solids and their lowest-energy products at 0 K (calculated)

ErCl3 + PbCl2: no products of lower energy found

PbBr2 + Ru: no products of lower energy found

2 FeCl3 + 3 Zn -> 2 Fe + 3 ZnCl2
Formation energies (eV): FeCl3 −4.2418; Zn 0.0000; Fe 0.0000; ZnCl2 −4.3531.
ΔE = 2×(0.0000) + 3×(−4.3531) − 2×(−4.2418) − 3×(0.0000) ≈ −4.58 ± 0.2 eV

2 EuCl3 + Co -> CoCl2 + 2 EuCl2
Formation energies (eV): EuCl3 −9.622; Co 0.000; CoCl2 −3.254; EuCl2 −8.556.
ΔE = 1×(−3.254) + 2×(−8.556) − 2×(−9.622) − 1×(0.000) ≈ −1.12 ± 0.18 eV

SrCl2 + Ag: no products of lower energy found

BBr3 + BeBr2: no products of lower energy found

SrBr2 + Pd: no products of lower energy found

GaBr3 + PaBr5: no products of lower energy found

NiF2 + CeF3: no products of lower energy found

AlI3 + BeI2: no products of lower energy found

* * *

3 TcO2 + 2 W → 3 Tc + 2 WO3   -85 ± 5 kcal/mol
YbF3 + Rh: no products of lower energy found
PdF4 + UF6: no products of lower energy found
BiBr3 + Y → Bi + YBr3   -137 ± 2 kcal/mol
HfI4 + GeI4: no products of lower energy found
EuSe + MgSe: no products of lower energy found
4 NiS + 2 Ti → 3 Ni + NiTi2S4   -124 ± 8 kcal/mol
NaCl + Ni: no products of lower energy found
Cs2Te + 3 CdTe → Cs2Cd3Te4   -21 ± 6 kcal/mol
PbCl2 + Cu: no products of lower energy found

* * *

8 CoS + Ru ⟶ Co8RuS8
Formation energies (eV): CoS -0.855; Ru 0.000; Co8RuS8 -9.064.
ΔE = 1×(-9.064) − 8×(-0.855) − 1×(0.000) ≈ -2.22 ± 0.6 eV

CeS2 + Lu ⟶ CeS + LuS
Formation energies (eV): CeS2 -6.3509; Lu 0.0000; CeS -4.7530; LuS -4.1933.
ΔE = 1×(-4.7530) + 1×(-4.1933) − 1×(-6.3509) − 1×(0.0000) ≈ -2.60 ± 0.14 eV

TbF3 + Tl: no products of lower energy found

3 CdI2 + 2 Tb ⟶ 3 Cd + 2 TbI3
Formation energies (eV): CdI2 -2.1302; Tb 0.0000; Cd 0.0000; TbI3 -6.0076.
ΔE = 3×(0.0000) + 2×(-6.0076) − 3×(-2.1302) − 2×(0.0000) ≈ -5.62 ± 0.2 eV

* * *

3 IrF4 + 4 Rh ⟶ 3 Ir + 4 RhF3
Formation energies (kJ/mol): IrF4 −669.6; Rh 0.0; Ir 0.0; RhF3 −633.9.
ΔE = 3×(0.0) + 4×(−633.9) − 3×(−669.6) − 4×(0.0) ≈ −527 ± 40 kJ/mol

UCl6 + RuCl3: no products of lower energy found

AgBr + ThBr4: no products of lower energy found